Relaxed crystal structure (calculated, from a machine-learned potential, ±6 kJ/mol per atom)

### NpSi
Space group Cmcm (No. 63), 16 atoms in the conventional cell
Cell: a = 4.240 Å, b = 12.492 Å, c = 6.342 Å
Np ×4 at 0.5000 0.7257 0.2500; neighbours 6 Si at 2.94–2.96 Å, 11 Np at 3.47–4.24 Å
Np ×4 at 0.5000 0.5542 0.7500; neighbours 8 Si at 2.93–3.08 Å, 9 Np at 3.45–4.24 Å
Si ×8 at 0.5000 0.9044 0.5575; neighbours 2 Si at 2.44–2.50 Å, 7 Np at 2.93–3.08 Å
Volume 42.0 Å³ per formula unit, formation energy -95 kJ/mol

Relaxed crystal structure (±0.03 eV per atom)

MgCrFeS4
Space group Imma (No. 74), 28 atoms in the conventional cell
Cell: a = 7.067 Å, b = 7.116 Å, c = 9.930 Å
Mg ×4 at 0.0000 0.2500 0.3755; neighbours 4 S at 2.40–2.41 Å
Cr ×4 at 0.2500 0.7500 0.2500; neighbours 6 S at 2.40 Å
Fe ×4 at 0.0000 0.5000 0.0000; neighbours 6 S at 2.34 Å
S ×8 at 0.0000 0.9766 0.2348; neighbours 1 Fe at 2.34 Å, 1 Mg at 2.40 Å, 2 Cr at 2.40 Å
S ×8 at 0.7149 0.7500 0.4908; neighbours 2 Fe at 2.34 Å, 1 Cr at 2.40 Å, 1 Mg at 2.41 Å
Volume 124.8 Å³ per formula unit, formation energy -6.39 eV per formula unit